## Polymorphs of LiGeN (computed, ±1.9 kJ/mol)

A) Pnma, 37.8 Å³ per formula unit, energy above the lowest 8.3 kJ/mol
   Li: 3 N at 1.98–2.08 Å
   Ge: 2 N at 1.86 Å, 2 Ge at 2.53 Å
   N: 2 Ge at 1.86 Å, 3 Li at 1.98–2.08 Å
B) P6_3mc, 35.9 Å³ per formula unit, energy above the lowest 0.0 kJ/mol
   Li: 3 N at 2.17 Å
   Ge: 3 N at 1.97 Å
   N: 3 Ge at 1.97 Å, 3 Li at 2.17 Å

* * *

## Polymorphs of LiH2BrO5 (±1.4 kcal/mol)

a) C2/c, 96.1 Å³ per formula unit, energy above the lowest 0.0 kcal/mol; a = 14.414 Å, b = 5.470 Å, c = 10.515 Å, β = 111.9 °
   Li: 6 O at 2.06–2.17 Å
   H: 1 O at 0.97 Å
   Br: 4 O at 1.61 Å
   O: 0 to 1 Br at 1.61 Å, 1 to 2 Li at 2.06–2.17 Å, 0 to 2 H at 0.97 Å

b) P1, 97.2 Å³ per formula unit, energy above the lowest 29.1 kcal/mol; a = 3.674 Å, b = 9.351 Å, c = 11.532 Å, α = 96.7 °, β = 90.9 °, γ = 98.6 °
   Li: 4 to 5 O at 1.87–2.46 Å
   H: 1 O at 0.98 Å
   Br: 4 O at 1.62–2.13 Å
   O: 0 to 1 H at 0.98 Å, 0 to 2 Li at 1.87–2.46 Å, 0 to 1 Br at 1.62–2.13 Å, 0 to 1 O at 1.44–1.46 Å

c) Cc, 97.3 Å³ per formula unit, energy above the lowest 29.1 kcal/mol; a = 18.576 Å, b = 3.635 Å, c = 11.607 Å, β = 96.6 °
   Li: 4 O at 1.95–2.10 Å
   H: 1 O at 0.98 Å
   Br: 4 O at 1.63–2.06 Å
   O: 0 to 1 H at 0.98 Å, 0 to 2 Li at 1.95–2.10 Å, 0 to 1 Br at 1.63–2.06 Å, 0 to 1 O at 1.44 Å

* * *

## Polymorphs of LiH2N (±7 meV/atom)

1) Pna2_1, 31.7 Å³ per formula unit, energy above the lowest 76 meV/atom; a = 7.080 Å, b = 3.158 Å, c = 5.671 Å
   Li (0.966, 0.331, 0.358): 3 N at 2.02–2.10 Å
   H (0.749, 0.201, 0.681): 1 N at 1.02 Å
   H (0.355, 0.411, 0.062): 1 N at 1.02 Å
   N (0.616, 0.313, 0.649): 2 H at 1.02 Å, 3 Li at 2.02–2.10 Å

2) P2_1/c, 30.8 Å³ per formula unit, energy above the lowest 24 meV/atom; a = 3.768 Å, b = 3.342 Å, c = 9.784 Å, β = 90.1 °
   Li (0.750, 0.250, 0.977): 4 N at 2.06–2.11 Å
   H (0.668, 0.537, 0.676): 1 N at 1.02 Å
   H (0.166, 0.464, 0.824): 1 N at 1.02 Å
   N (0.249, 0.250, 0.391): 2 H at 1.02 Å, 4 Li at 2.06–2.11 Å

3) P4_2/ncm, 30.3 Å³ per formula unit, energy above the lowest 30 meV/atom; a = 3.555 Å, c = 9.587 Å; origin choice 2
   Li (0.250, 0.750, 0.500): 4 N at 2.07 Å
   H (0.595, 0.595, 0.180): 1 N at 1.02 Å
   N (0.250, 0.250, 0.889): 2 H at 1.02 Å, 4 Li at 2.07 Å

4) P-42_1m, 30.4 Å³ per formula unit, energy above the lowest 22 meV/atom; a = 3.573 Å, c = 4.756 Å
   Li (0.500, 0.500, 0.000): 4 N at 2.07 Å
   H (0.154, 0.654, 0.641): 1 N at 1.02 Å
   N (0.000, 0.500, 0.780): 2 H at 1.02 Å, 4 Li at 2.07 Å

5) P2_12_12_1, 35.8 Å³ per formula unit, energy above the lowest 38 meV/atom; a = 3.845 Å, b = 5.261 Å, c = 7.076 Å
   Li (0.243, 0.660, 0.075): 3 N at 2.02 Å
   H (0.742, 0.562, 0.256): 1 N at 1.03 Å
   H (0.740, 0.357, 0.087): 1 N at 1.02 Å
   N (0.243, 0.952, 0.889): 2 H at 1.02 Å, 3 Li at 2.02 Å

6) I-4, 31.1 Å³ per formula unit, energy above the lowest 0 meV/atom; a = 4.931 Å, c = 10.221 Å
   Li (0.500, 0.000, 0.250): 4 N at 2.18 Å
   Li (0.500, 0.000, 0.007): 4 N at 2.03–2.19 Å
   Li (0.500, 0.500, 0.500): 4 N at 2.04 Å
   H (0.333, 0.583, 0.125): 1 N at 1.02 Å
   H (0.110, 0.771, 0.192): 1 N at 1.02 Å
   N (0.755, 0.231, 0.116): 2 H at 1.02 Å, 4 Li at 2.03–2.19 Å

7) Fddd, 31.2 Å³ per formula unit, energy above the lowest 2 meV/atom; a = 6.714 Å, b = 7.127 Å, c = 10.427 Å; origin choice 2
   Li (0.375, 0.375, 0.494): 4 N at 2.05–2.17 Å
   H (0.279, 0.056, 0.331): 1 N at 1.02 Å
   N (0.375, 0.145, 0.375): 2 H at 1.02 Å, 4 Li at 2.05–2.17 Å

8) P2/c, 33.1 Å³ per formula unit, energy above the lowest 20 meV/atom; a = 3.340 Å, b = 5.238 Å, c = 4.749 Å, β = 127.2 °
   Li (0.000, 0.046, 0.250): 4 N at 2.06–2.10 Å
   H (0.381, 0.322, 0.852): 1 N at 1.02 Å
   N (0.500, 0.198, 0.750): 2 H at 1.02 Å, 4 Li at 2.06–2.10 Å

* * *

## Polymorphs of LiH4NSO4

A) Pna2_1, 103.2 Å³ per formula unit, energy above the lowest 3 meV/atom
   Li: 4 O at 1.89–1.92 Å
   H: 1 N at 1.02 Å
   S: 4 O at 1.46–1.48 Å
   N: 4 H at 1.02 Å
   O: 1 S at 1.46–1.48 Å, 1 Li at 1.89–1.92 Å

B) Pca2_1, 105.7 Å³ per formula unit, energy above the lowest 0 meV/atom
   Li: 4 O at 1.90–1.95 Å
   H: 1 N at 1.02 Å
   S: 4 O at 1.46–1.48 Å
   N: 4 H at 1.02 Å
   O: 1 S at 1.46–1.48 Å, 0 to 2 Li at 1.90–1.95 Å

C) P2_1/c, 102.9 Å³ per formula unit, energy above the lowest 1 meV/atom
   Li: 4 O at 1.89–1.94 Å
   H: 1 N at 1.02 Å
   S: 4 O at 1.46–1.48 Å
   N: 4 H at 1.02 Å
   O: 1 S at 1.46–1.48 Å, 1 Li at 1.89–1.94 Å

* * *

## Polymorphs of LiHf8N8O4 (±3 kcal/mol)

A) P1, 265.7 Å³ per formula unit, energy above the lowest 15.4 kcal/mol
   Li: 2 O at 1.83–2.13 Å, 2 N at 1.95 Å
   Hf: 1 to 2 O at 1.98–2.83 Å, 4 to 5 N at 2.01–3.05 Å
   N: 0 to 1 Li at 1.95 Å, 3 to 6 Hf at 2.01–3.05 Å
   O: 2 to 5 Hf at 1.98–2.83 Å, 0 to 1 Li at 1.83–2.13 Å
B) P1, 254.8 Å³ per formula unit, energy above the lowest 0.0 kcal/mol
   Li: 4 N at 2.07–2.24 Å, 2 O at 2.26–2.30 Å
   Hf: 4 N at 2.03–2.36 Å, 2 O at 2.06–2.51 Å
   N: 0 to 1 Li at 2.07–2.24 Å, 4 Hf at 2.03–2.36 Å
   O: 4 Hf at 2.06–2.51 Å, 0 to 1 Li at 2.26–2.30 Å
C) P1, 259.2 Å³ per formula unit, energy above the lowest 2.2 kcal/mol
   Li: 1 O at 1.94 Å, 3 N at 2.07–2.09 Å
   Hf: 1 to 2 O at 2.02–2.50 Å, 4 N at 2.02–2.36 Å
   N: 4 Hf at 2.02–2.36 Å, 0 to 1 Li at 2.07–2.09 Å
   O: 3 to 4 Hf at 2.02–2.50 Å, 0 to 1 Li at 1.94 Å

* * *

## Polymorphs of LiHg2Cr4O8 (±2 kcal/mol)

a) C2, 166.3 Å³ per formula unit, relative energy 0.0 kcal/mol
   Li: 6 O at 1.98–2.48 Å
   Cr: 4 to 6 O at 1.95–2.10 Å
   Hg: 4 O at 2.07–2.45 Å
   O: 2 to 3 Cr at 1.95–2.10 Å, 1 Hg at 2.07–2.45 Å, 0 to 1 Li at 1.98–2.48 Å
b) F-43m, 177.5 Å³ per formula unit, relative energy 89.0 kcal/mol
   Li: 4 O at 1.65 Å
   Cr: 6 O at 1.97–2.17 Å
   Hg: 4 O at 2.21–2.28 Å
   O: 0 to 1 Li at 1.65 Å, 3 Cr at 1.97–2.17 Å, 1 Hg at 2.21–2.28 Å
c) C2/m, 165.8 Å³ per formula unit, relative energy 0.2 kcal/mol
   Li: 6 O at 1.98–2.24 Å
   Cr: 4 to 6 O at 1.95–2.10 Å
   Hg: 4 O at 2.07–2.32 Å
   O: 2 to 3 Cr at 1.95–2.10 Å, 1 Hg at 2.07–2.32 Å, 0 to 1 Li at 1.98–2.24 Å